Crystal structures (computed, machine-learned potential, ±1.2 kcal/mol per atom)

LiMg
Space group P-6m2 (No. 187), 2 atoms in the conventional cell
Cell: a = 3.115 Å, c = 5.075 Å
Li ×1 at 0.3333 0.6667 0.5000
Mg ×1 at 0.0000 0.0000 0.0000
Volume 42.6 Å³ per formula unit, formation energy -1 kcal/mol
Same arrangement of atoms: ReOs, SmHf, SrCa, TcRu

---

NaCaZrSbO6
Space group F-43m (No. 216), 40 atoms in the conventional cell
Cell: a = 7.982 Å
Na ×4 at 0.5000 0.5000 0.0000
Ca ×4 at 0.5000 0.5000 0.5000
Zr ×4 at 0.7500 0.2500 0.2500
Sb ×4 at 0.2500 0.2500 0.2500
O ×24 at 0.4936 0.2500 0.2500
Volume 127.1 Å³ per formula unit, formation energy -625 kcal/mol
Same arrangement of atoms: SrCrBiSbO6, BaGdInWO6, SrCoEuYO6, KCaCeNbO6